Relaxed crystal structures (computed, machine-learned potential, ±5 kJ/mol per atom)

SrCaNdMnO6
Space group P1 (No. 1), 10 atoms in the conventional cell
Cell: a = 5.519 Å, b = 5.593 Å, c = 5.647 Å, α = 90.19 °, β = 118.66 °, γ = 119.30 °
Sr ×1 at 0.4937 0.2468 0.7358; neighbours 12 O at 2.47–3.34 Å
Ca ×1 at 0.0002 0.9966 0.9986; neighbours 6 O at 2.22–2.26 Å
Nd ×1 at 0.5057 0.7366 0.2775; neighbours 10 O at 2.34–3.31 Å
Mn ×1 at 0.9985 0.4996 0.4959; neighbours 6 O at 1.83–1.92 Å
O ×1 at 0.5373 0.3324 0.3083; neighbours 1 Mn at 1.88 Å, 1 Ca at 2.22 Å, 2 Nd at 2.35–3.25 Å, 2 Sr at 2.56–3.14 Å
O ×1 at 0.4617 0.6866 0.6721; neighbours 1 Mn at 1.89 Å, 1 Ca at 2.22 Å, 2 Nd at 2.36–3.31 Å, 2 Sr at 2.57–3.06 Å
O ×1 at 0.9486 0.1889 0.6409; neighbours 1 Mn at 1.88 Å, 1 Ca at 2.25 Å, 1 Nd at 2.38 Å, 2 Sr at 2.63–2.96 Å
O ×1 at 0.9992 0.7936 0.3376; neighbours 1 Mn at 1.87 Å, 1 Ca at 2.23 Å, 2 Nd at 2.43–3.13 Å, 2 Sr at 2.50–3.34 Å
O ×1 at 0.9542 0.3126 0.1958; neighbours 1 Mn at 1.83 Å, 1 Ca at 2.26 Å, 2 Sr at 2.47–3.27 Å, 2 Nd at 2.58–3.17 Å
O ×1 at 0.1010 0.7063 0.8376; neighbours 1 Mn at 1.92 Å, 1 Ca at 2.26 Å, 1 Nd at 2.34 Å, 2 Sr at 2.81–2.99 Å
Volume 126.8 Å³ per formula unit, formation energy -2667 kJ/mol

Ce2USe5
Space group Pnma (No. 62), 32 atoms in the conventional cell
Cell: a = 12.355 Å, b = 8.455 Å, c = 7.800 Å
Ce ×8 at 0.6767 0.4998 0.9707; neighbours 8 Se at 3.02–3.18 Å
U ×4 at 0.5080 0.7500 0.4277; neighbours 8 Se at 2.79–3.89 Å
Se ×4 at 0.2850 0.7500 0.3088; neighbours 2 U at 2.91–3.89 Å, 4 Ce at 3.04–3.07 Å
Se ×4 at 0.5015 0.7500 0.0444; neighbours 1 U at 2.99 Å, 4 Ce at 3.05–3.08 Å
Se ×4 at 0.6866 0.7500 0.6668; neighbours 1 U at 2.89 Å, 4 Ce at 3.11–3.18 Å
Se ×8 at 0.4059 0.9574 0.6678; neighbours 2 U at 2.79–2.86 Å, 2 Ce at 3.02–3.05 Å
Volume 203.7 Å³ per formula unit, formation energy -1576 kJ/mol

Mg3Si4
Space group P1 (No. 1), 14 atoms in the conventional cell
Cell: a = 5.306 Å, b = 6.380 Å, c = 8.324 Å, α = 99.54 °, β = 92.80 °, γ = 100.33 °
Mg ×1 at 0.1106 0.8577 0.4745; neighbours 5 Si at 2.63–3.02 Å, 4 Mg at 3.10–3.29 Å
Mg ×1 at 0.4037 0.5805 0.7756; neighbours 6 Si at 2.59–3.07 Å, 4 Mg at 2.90–3.39 Å
Mg ×1 at 0.9060 0.3244 0.8082; neighbours 5 Si at 2.63–2.86 Å, 3 Mg at 2.90–3.39 Å
Mg ×1 at 0.4840 0.2796 0.0665; neighbours 5 Si at 2.72–3.12 Å, 4 Mg at 3.06–3.39 Å
Mg ×1 at 0.5546 0.5616 0.4062; neighbours 5 Si at 2.70–3.01 Å, 6 Mg at 3.06–3.31 Å
Mg ×1 at 0.6471 0.0885 0.4026; neighbours 7 Si at 2.72–3.08 Å, 5 Mg at 3.10–3.37 Å
Si ×1 at 0.0164 0.4483 0.5062; neighbours 1 Si at 2.41 Å, 6 Mg at 2.63–3.01 Å
Si ×1 at 0.4185 0.1427 0.7370; neighbours 2 Si at 2.36–2.40 Å, 5 Mg at 2.63–3.08 Å
Si ×1 at 0.5393 0.7316 0.1261; neighbours 2 Si at 2.38–2.47 Å, 4 Mg at 2.73–2.93 Å
Si ×1 at 0.1001 0.6951 0.0336; neighbours 3 Si at 2.38–2.63 Å, 2 Mg at 2.76–2.83 Å
Si ×1 at 0.0734 0.9301 0.8397; neighbours 4 Si at 2.36–2.41 Å, 4 Mg at 2.86–3.12 Å
Si ×1 at 0.8797 0.0344 0.0887; neighbours 4 Si at 2.37–2.63 Å, 2 Mg at 2.85–2.94 Å
Si ×1 at 0.6938 0.8866 0.6643; neighbours 2 Si at 2.38–2.40 Å, 5 Mg at 2.59–2.85 Å
Si ×1 at 0.1793 0.1855 0.3176; neighbours 2 Si at 2.37–2.41 Å, 5 Mg at 2.63–2.93 Å
Volume 136.2 Å³ per formula unit, formation energy 84 kJ/mol

Cs3GaCl6
Space group Fm-3m (No. 225), 40 atoms in the conventional cell
Cell: a = 11.020 Å
Cs ×8 at 0.7500 0.2500 0.2500; neighbours 12 Cl at 3.92 Å
Cs ×4 at 0.5000 0.0000 0.0000; neighbours 6 Cl at 3.16 Å
Ga ×4 at 0.0000 0.0000 0.0000; neighbours 6 Cl at 2.35 Å
Cl ×24 at 0.7132 0.0000 0.5000; neighbours 1 Ga at 2.35 Å, 5 Cs at 3.16–3.92 Å
Volume 334.6 Å³ per formula unit, formation energy -1876 kJ/mol

UBrO5
Space group P-1 (No. 2), 28 atoms in the conventional cell
Cell: a = 7.231 Å, b = 7.590 Å, c = 8.500 Å, α = 101.00 °, β = 93.03 °, γ = 104.75 °
U ×2 at 0.7977 0.5520 0.9007; neighbours 7 O at 1.78–2.67 Å
U ×2 at 0.3218 0.9416 0.1232; neighbours 7 O at 1.88–2.72 Å
Br ×2 at 0.1410 0.1620 0.6380; neighbours 2 O at 1.63–1.66 Å
Br ×2 at 0.6016 0.3490 0.4075; neighbours 2 O at 1.65 Å
O ×2 at 0.9192 0.3104 0.9510; neighbours 3 U at 2.20–2.32 Å
O ×2 at 0.6036 0.1112 0.1168; neighbours 2 U at 2.13 Å
O ×2 at 0.9136 0.5459 0.7212; neighbours 1 U at 1.78 Å
O ×2 at 0.4172 0.7603 0.1981; neighbours 2 U at 1.88–2.44 Å
O ×2 at 0.5294 0.5272 0.6625; neighbours 1 Br at 1.66 Å, 1 U at 2.67 Å
O ×2 at 0.0886 0.9523 0.3635; neighbours 1 Br at 1.66 Å, 1 U at 2.72 Å
O ×2 at 0.6860 0.5567 0.0836; neighbours 1 U at 1.79 Å
O ×2 at 0.2120 0.1336 0.0851; neighbours 2 U at 1.90–2.39 Å
O ×2 at 0.1390 0.3404 0.5589; neighbours 1 Br at 1.63 Å
O ×2 at 0.4574 0.1429 0.4108; neighbours 1 Br at 1.65 Å, 1 U at 2.61 Å
Volume 110.1 Å³ per formula unit, formation energy -1108 kJ/mol

Pb3P2O8
Space group C2/c (No. 15), 52 atoms in the conventional cell
Cell: a = 13.687 Å, b = 5.790 Å, c = 9.285 Å, β = 101.88 °
P ×8 at 0.6006 0.7496 0.9447; neighbours 4 O at 1.53–1.55 Å
Pb ×4 at 0.0000 0.7025 0.7500; neighbours 10 O at 2.52–3.02 Å
Pb ×8 at 0.8176 0.1783 0.8488; neighbours 7 O at 2.34–2.96 Å
O ×8 at 0.9869 0.2729 0.9215; neighbours 1 P at 1.53 Å, 3 Pb at 2.34–3.02 Å
O ×8 at 0.6442 0.9634 0.8832; neighbours 1 P at 1.53 Å, 3 Pb at 2.52–2.85 Å
O ×8 at 0.6306 0.5322 0.8657; neighbours 1 P at 1.55 Å, 3 Pb at 2.40–2.87 Å
O ×8 at 0.6435 0.7183 0.1115; neighbours 1 P at 1.55 Å, 3 Pb at 2.37–2.96 Å
Volume 180.0 Å³ per formula unit, formation energy -2577 kJ/mol